# Crystal structures of MgFeBiO3 (calculated, from a machine-learned potential, ±7 meV/atom)

A) Pm, 95.8 Å³ per formula unit, energy above the lowest 0 meV/atom; a = 3.439 Å, b = 3.985 Å, c = 7.105 Å, β = 100.5 °
   Mg (0.475, 0.500, 0.374): 4 O at 1.96–2.01 Å
   Fe (0.042, 0.000, 0.551): 5 O at 1.88–2.01 Å
   Bi (0.979, 0.500, 0.949): 2 O at 2.27 Å
   O (0.491, 0.000, 0.413): 2 Fe at 1.97 Å, 2 Mg at 2.01 Å
   O (0.026, 0.500, 0.509): 2 Mg at 1.96 Å, 2 Fe at 2.01 Å
   O (0.105, 0.000, 0.820): 1 Fe at 1.88 Å, 2 Bi at 2.27 Å
B) I4mm, 78.4 Å³ per formula unit, energy above the lowest 12 meV/atom; a = 3.820 Å, c = 10.751 Å
   Mg (0.500, 0.500, 0.859): 5 O at 2.02–2.10 Å
   Fe (0.000, 0.000, 0.742): 5 O at 2.00–2.02 Å
   Bi (0.500, 0.500, 0.546): 4 O at 2.70 Å
   O (0.500, 0.000, 0.797): 2 Fe at 2.00 Å, 2 Mg at 2.02 Å
   O (0.000, 0.000, 0.554): 1 Fe at 2.02 Å, 1 Mg at 2.10 Å, 4 Bi at 2.70 Å
C) Pmm2, 94.8 Å³ per formula unit, energy above the lowest 215 meV/atom; a = 3.422 Å, b = 3.850 Å, c = 7.195 Å
   Mg (0.000, 0.000, 0.270): 3 O at 1.93–1.98 Å
   Fe (0.000, 0.500, 0.553): 5 O at 1.93–2.06 Å
   Bi (0.500, 0.000, 0.881): 2 O at 2.28 Å
   O (0.000, 0.000, 0.545): 2 Fe at 1.93 Å, 1 Mg at 1.98 Å
   O (0.500, 0.500, 0.711): 2 Fe at 2.06 Å, 2 Bi at 2.28 Å
   O (0.000, 0.500, 0.281): 2 Mg at 1.93 Å, 1 Fe at 1.95 Å

---

# Crystal structures of Mg6FeBi

A) Amm2, 171.7 Å³ per formula unit, energy above the lowest 9 meV/atom; a = 4.984 Å, b = 6.407 Å, c = 10.752 Å
   Mg (0.500, 0.746, 0.086): 8 Mg at 3.08–3.25 Å, 2 Fe at 3.11–3.15 Å, 2 Bi at 3.12–3.14 Å
   Mg (0.000, 0.770, 0.914): 8 Mg at 2.95–3.45 Å, 2 Fe at 3.02 Å, 2 Bi at 3.15 Å
   Mg (0.000, 0.500, 0.171): 10 Mg at 3.00–3.26 Å, 2 Fe at 3.05 Å
   Mg (0.000, 0.500, 0.659): 10 Mg at 3.02–3.24 Å, 2 Bi at 3.12 Å
   Fe (0.500, 0.500, 0.336): 10 Mg at 3.02–3.15 Å, 2 Bi at 3.20 Å
   Bi (0.500, 0.500, 0.834): 10 Mg at 3.12–3.15 Å, 2 Fe at 3.20 Å
B) Amm2, 171.2 Å³ per formula unit, energy above the lowest 0 meV/atom; a = 5.006 Å, b = 6.298 Å, c = 10.861 Å
   Mg (0.500, 0.240, 0.079): 2 Fe at 2.87–3.41 Å, 8 Mg at 3.02–3.28 Å, 2 Bi at 3.14 Å
   Mg (0.500, 0.500, 0.834): 10 Mg at 3.10–3.15 Å, 2 Fe at 3.16 Å
   Mg (0.000, 0.240, 0.910): 2 Fe at 2.98 Å, 8 Mg at 3.02–3.28 Å, 2 Bi at 3.04–3.24 Å
   Mg (0.000, 0.500, 0.666): 10 Mg at 3.07–3.17 Å, 2 Bi at 3.15 Å
   Fe (0.500, 0.500, 0.355): 10 Mg at 2.87–3.41 Å, 2 Bi at 3.23 Å
   Bi (0.000, 0.500, 0.167): 10 Mg at 3.04–3.24 Å, 2 Fe at 3.23 Å

---

# Crystal structures of MnFe4Bi5O15

1) P1, 307.5 Å³ per formula unit, energy above the lowest 1 meV/atom
   Mn: 6 O at 1.91–2.22 Å
   Fe: 6 O at 1.92–2.21 Å
   Bi: 6 O at 2.19–2.66 Å
   O: 1 to 2 Fe at 1.92–2.21 Å, 2 Bi at 2.19–2.66 Å, 0 to 1 Mn at 1.91–2.22 Å

2) P1, 307.9 Å³ per formula unit, energy above the lowest 0 meV/atom
   Mn: 6 O at 1.91–2.25 Å
   Fe: 6 O at 1.93–2.19 Å
   Bi: 6 O at 2.20–2.69 Å
   O: 1 to 2 Fe at 1.93–2.19 Å, 0 to 1 Mn at 1.91–2.25 Å, 2 Bi at 2.20–2.69 Å

---

# Crystal structures of Mg6FeBiO8

a) P1, 185.3 Å³ per formula unit, energy above the lowest 0 meV/atom
   Mg: 5 to 6 O at 2.00–2.22 Å
   Fe: 5 O at 1.93–2.19 Å
   Bi: 2 O at 2.17 Å
   O: 1 to 6 Mg at 2.00–2.22 Å, 0 to 2 Fe at 1.93–2.19 Å, 0 to 1 Bi at 2.17 Å

b) P1, 189.9 Å³ per formula unit, energy above the lowest 26 meV/atom
   Mg: 5 to 6 O at 2.02–2.25 Å
   Fe: 6 O at 1.96–2.12 Å
   Bi: 4 O at 2.18–2.92 Å
   O: 3 to 6 Mg at 2.02–2.25 Å, 0 to 2 Fe at 1.96–2.12 Å, 0 to 2 Bi at 2.18–2.92 Å